## Crystal structure (computed, ±1.2 kcal/mol per atom)

### BaH4Cl2O2
Space group P2_1/c (No. 14), 36 atoms in the conventional cell
Cell: a = 6.678 Å, b = 10.819 Å, c = 9.627 Å, β = 132.91 °
Ba ×4 at 0.8938 0.7857 0.8528
H ×4 at 0.4785 0.5617 0.6214
H ×4 at 0.4336 0.6257 0.4580
H ×4 at 0.4962 0.6372 0.8984
H ×4 at 0.7626 0.5652 0.0098
Cl ×4 at 0.0696 0.5807 0.7084
Cl ×4 at 0.3364 0.6040 0.1973
O ×4 at 0.4381 0.6415 0.5599
O ×4 at 0.6943 0.6486 0.9909
Volume 127.4 Å³ per formula unit, formation energy -364 kcal/mol


## Crystal structures (±0.05 eV/atom)

### BaH6Cl2O11
Space group P6_3/m (No. 176), 40 atoms in the conventional cell
Cell: a = 7.196 Å, c = 9.581 Å
Ba ×2 at 0.0000 0.0000 0.0000
H ×6 at 0.6883 0.9591 0.2500
H ×6 at 0.2038 0.3986 0.7500
Cl ×4 at 0.6667 0.3333 0.9667
O ×12 at 0.1751 0.4579 0.0838
O ×6 at 0.1697 0.9160 0.7500
O ×4 at 0.6667 0.3333 0.1163
Volume 214.8 Å³ per formula unit, formation energy -0.942 eV/atom

---

### BaHClO
Space group Pnma (No. 62), 16 atoms in the conventional cell
Cell: a = 7.328 Å, b = 4.633 Å, c = 8.317 Å
Ba ×4 at 0.6901 0.2500 0.6115
H ×4 at 0.7910 0.7500 0.4552
Cl ×4 at 0.5082 0.7500 0.8311
O ×4 at 0.6630 0.7500 0.4281
Volume 70.6 Å³ per formula unit, formation energy -2.412 eV/atom

---

### Ba2Ru2H20Cl10O11
Space group C2/c (No. 15), 180 atoms in the conventional cell
Cell: a = 20.806 Å, b = 8.706 Å, c = 15.951 Å, β = 125.00 °
Ba ×8 at 0.6886 0.0227 0.6694
H ×8 at 0.5697 0.3218 0.6059
H ×8 at 0.5477 0.2705 0.5008
H ×8 at 0.8119 0.1685 0.9044
H ×8 at 0.7289 0.2278 0.8626
H ×8 at 0.0666 0.3421 0.7096
H ×8 at 0.0131 0.4519 0.6189
H ×8 at 0.6997 0.3772 0.5872
H ×8 at 0.7803 0.3058 0.6313
H ×8 at 0.0353 0.3525 0.4684
H ×8 at 0.0862 0.3793 0.4280
Ru ×8 at 0.8972 0.9925 0.6598
Cl ×8 at 0.9120 0.9572 0.5251
Cl ×8 at 0.8744 0.0326 0.7872
Cl ×8 at 0.7617 0.9830 0.5375
Cl ×8 at 0.8905 0.2595 0.6292
Cl ×8 at 0.8952 0.7244 0.6842
O ×4 at 0.0000 0.9977 0.7500
O ×8 at 0.5615 0.2306 0.5658
O ×8 at 0.7662 0.2167 0.8447
O ×8 at 0.0629 0.3972 0.6543
O ×8 at 0.7425 0.3253 0.6475
O ×8 at 0.0720 0.4250 0.4709
Volume 591.7 Å³ per formula unit, formation energy -1.298 eV/atom